Lowest-energy products of mixtures of solids, 0 K (calculated, from a machine-learned potential)

ZnS + HgS: no products of lower energy found
HoI3 + AsI3: no products of lower energy found

Sc2S3 + PdS: no products of lower energy found
Zn3N2 + 2 Ho -> 3 Zn + 2 HoN   -171 ± 14 kcal/mol
Cr2Te3 + EuTe: no products of lower energy found
9 ZrTe2 + 5 Tl2Te3 -> 2 Tl5Te3 + 9 ZrTe3   -47 ± 30 kcal/mol
3 ZnCl2 + 2 Sc -> 3 Zn + 2 ScCl3   -153 ± 5 kcal/mol
CaSe + W: no products of lower energy found
FeF3 + WF6: no products of lower energy found
Gd2Te3 + Pu -> 2 GdTe + PuTe   -23 ± 5 kcal/mol
BCl3 + Pd: no products of lower energy found
NbI5 + EuI2: no products of lower energy found